# Relaxed crystal structure (calculated, ±0.03 eV/atom)

### Fe4O7F
Space group P2_1 (No. 4), 24 atoms in the conventional cell
Cell: a = 4.587 Å, b = 4.586 Å, c = 11.413 Å, β = 90.32 °
Fe ×2; neighbours 5 O at 1.79–2.03 Å, 1 F at 1.97 Å
Fe ×2; neighbours 6 O at 1.83–2.03 Å
Fe ×2; neighbours 5 O at 1.84–1.93 Å, 1 F at 2.10 Å
Fe ×2; neighbours 5 O at 1.92–2.01 Å, 1 F at 2.05 Å
O ×2; neighbours 3 Fe at 1.82–2.03 Å
O ×2; neighbours 3 Fe at 1.84–2.01 Å
O ×2; neighbours 3 Fe at 1.79–1.96 Å
O ×2; neighbours 3 Fe at 1.83–2.03 Å
O ×2; neighbours 3 Fe at 1.83–2.03 Å
O ×2; neighbours 3 Fe at 1.85–2.03 Å
O ×2; neighbours 3 Fe at 1.84–1.99 Å
F ×2; neighbours 3 Fe at 1.97–2.10 Å
Volume 120.0 Å³ per formula unit, formation energy -1.452 eV/atom